Crystal structure (computed, from a machine-learned potential, ±0.03 eV/atom)

### ErCu3Te3
Space group Pnnm (No. 58), 28 atoms in the conventional cell
Cell: a = 6.847 Å, b = 7.599 Å, c = 12.665 Å
Er ×4 at 0.0000 0.5000 0.8353; neighbours 6 Cu at 2.94–3.46 Å, 6 Te at 3.01–3.05 Å, 1 Er at 4.17 Å
Cu ×8 at 0.1252 0.8694 0.8274; neighbours 4 Te at 2.57–2.70 Å, 1 Cu at 2.62 Å, 2 Er at 2.94–3.44 Å
Cu ×4 at 0.3757 0.3693 0.0000; neighbours 4 Te at 2.62–2.65 Å, 1 Cu at 2.62 Å, 2 Er at 3.46 Å
Te ×8 at 0.7642 0.3162 0.3369; neighbours 4 Cu at 2.57–2.70 Å, 2 Er at 3.01–3.05 Å
Te ×4 at 0.7561 0.3060 0.0000; neighbours 4 Cu at 2.63–2.69 Å, 2 Er at 3.05 Å
Volume 164.7 Å³ per formula unit, formation energy -0.713 eV/atom

---

ErCuTe2
Space group P-3m1 (No. 164), 4 atoms in the conventional cell
Cell: a = 4.200 Å, c = 6.638 Å
Er ×1 at 0.0000 0.0000 0.5000; neighbours 6 Te at 3.02 Å, 2 Cu at 3.32 Å, 6 Er at 4.20 Å
Cu ×1 at 0.0000 0.0000 0.0000; neighbours 6 Te at 2.86 Å, 2 Er at 3.32 Å
Te ×2 at 0.3333 0.6667 0.7719; neighbours 3 Cu at 2.86 Å, 3 Er at 3.02 Å
Volume 101.4 Å³ per formula unit, formation energy -1.034 eV/atom
Same arrangement of atoms: TmAgTe2